Crystal structures (calculated, ±1.2 kcal/mol per atom)

### Pr2WO6
Space group C2/c (No. 15), 72 atoms in the conventional cell
Cell: a = 16.623 Å, b = 11.353 Å, c = 5.520 Å, β = 107.49 °
Pr ×4 at 0.0000 0.6314 0.2500; neighbours 8 O at 2.32–2.52 Å
Pr ×4 at 0.0000 0.1112 0.2500; neighbours 8 O at 2.32–2.78 Å
Pr ×8 at 0.3264 0.3840 0.1113; neighbours 8 O at 2.26–2.74 Å
W ×8 at 0.1529 0.3530 0.4376; neighbours 5 O at 1.80–2.11 Å
O ×8 at 0.9225 0.7600 0.4179; neighbours 1 W at 2.11 Å, 3 Pr at 2.32–2.40 Å
O ×8 at 0.1048 0.2785 0.1345; neighbours 1 W at 1.83 Å, 3 Pr at 2.52–2.78 Å
O ×8 at 0.2301 0.4465 0.3604; neighbours 1 W at 1.81 Å, 2 Pr at 2.51–2.62 Å
O ×8 at 0.7696 0.7051 0.2732; neighbours 1 W at 1.85 Å, 2 Pr at 2.46–2.51 Å
O ×8 at 0.0811 0.4635 0.4827; neighbours 1 W at 1.80 Å, 2 Pr at 2.46–2.52 Å
O ×8 at 0.4075 0.4862 0.9220; neighbours 4 Pr at 2.26–2.45 Å
Volume 124.2 Å³ per formula unit, formation energy -673 kcal/mol

### Ca2PtAu
Space group Fm-3m (No. 225), 16 atoms in the conventional cell
Cell: a = 7.043 Å
Ca ×8 at 0.2500 0.7500 0.2500; neighbours 4 Au at 3.05 Å, 4 Pt at 3.05 Å, 6 Ca at 3.52 Å
Pt ×4 at 0.0000 0.0000 0.0000; neighbours 8 Ca at 3.05 Å
Au ×4 at 0.5000 0.0000 0.0000; neighbours 8 Ca at 3.05 Å
Volume 87.3 Å³ per formula unit, formation energy -64 kcal/mol
Same arrangement of atoms: Y2AuCd, MgTm2Cd, LiTm2Pt, Lu2OsZn

### Na2AgScCl6
Space group Fm-3m (No. 225), 40 atoms in the conventional cell
Cell: a = 10.204 Å
Na ×8 at 0.2500 0.2500 0.2500
Sc ×4 at 0.5000 0.0000 0.0000; neighbours 6 Cl at 2.45 Å
Ag ×4 at 0.0000 0.0000 0.0000; neighbours 6 Cl at 2.65 Å
Cl ×24 at 0.7406 0.5000 0.5000; neighbours 1 Sc at 2.45 Å, 1 Ag at 2.65 Å
Volume 265.6 Å³ per formula unit, formation energy -422 kcal/mol
Same arrangement of atoms: RbK2PrI6